Relaxed crystal structures (computed, from a machine-learned potential, ±5 kJ/mol per atom)

### LiMo6Se8
Space group R-3 (No. 148), 45 atoms in the conventional cell
Cell: a = 9.538 Å, c = 11.332 Å
Li ×3 at 0.0000 0.0000 0.0000
Mo ×18 at 0.4965 0.3148 0.7326
Se ×6 at 0.6667 0.3333 0.5563
Se ×18 at 0.9978 0.3734 0.7501
Volume 297.6 Å³ per formula unit, formation energy -970 kJ/mol

### Li2Mo15Se19
Space group C2/c (No. 15), 144 atoms in the conventional cell
Cell: a = 16.707 Å, b = 9.661 Å, c = 20.059 Å, β = 106.04 °
Li ×8 at 0.7506 0.6115 0.7551
Mo ×8 at 0.8128 0.6871 0.9419
Mo ×8 at 0.6550 0.6534 0.9406
Mo ×8 at 0.7198 0.9105 0.9401
Mo ×8 at 0.6148 0.6594 0.3686
Mo ×8 at 0.4574 0.6804 0.3687
Mo ×8 at 0.5454 0.9066 0.3674
Mo ×8 at 0.5792 0.8280 0.2497
Mo ×4 at 0.5000 0.5867 0.2500
Se ×8 at 0.7518 0.4427 0.9518
Se ×8 at 0.5709 0.8740 0.9502
Se ×8 at 0.8773 0.9343 0.9510
Se ×8 at 0.6992 0.8759 0.3587
Se ×8 at 0.0188 0.9407 0.3573
Se ×8 at 0.8892 0.4287 0.3587
Se ×8 at 0.8458 0.0961 0.2500
Se ×4 at 0.0000 0.5557 0.2500
Se ×8 at 0.6905 0.7558 0.8357
Se ×8 at 0.5739 0.7505 0.4729
Volume 777.9 Å³ per formula unit, formation energy -2147 kJ/mol

### Li3N
Space group P6_3/mmc (No. 194), 8 atoms in the conventional cell
Cell: a = 3.524 Å, c = 6.269 Å
Li ×2 at 0.0000 0.0000 0.2500
Li ×4 at 0.3333 0.6667 0.5778
N ×2 at 0.3333 0.6667 0.2500
Volume 33.7 Å³ per formula unit, formation energy -167 kJ/mol

### LiN
Space group P4/mmm (No. 123), 2 atoms in the conventional cell
Cell: a = 2.170 Å, c = 3.037 Å
Li ×1 at 0.5000 0.5000 0.0000
N ×1 at 0.0000 0.0000 0.5000
Volume 14.3 Å³ per formula unit, formation energy 141 kJ/mol

### Li3N
Space group P6/mmm (No. 191), 4 atoms in the conventional cell
Cell: a = 3.612 Å, c = 3.855 Å
Li ×1 at 0.0000 0.0000 0.5000
Li ×2 at 0.3333 0.6667 0.0000
N ×1 at 0.0000 0.0000 0.0000
Volume 43.6 Å³ per formula unit, formation energy -168 kJ/mol

### NaLi5N2
Space group P4/mmm (No. 123), 8 atoms in the conventional cell
Cell: a = 3.651 Å, c = 5.163 Å
Na ×1 at 0.0000 0.0000 0.5000
Li ×4 at 0.0000 0.5000 0.2437
Li ×1 at 0.5000 0.5000 0.0000
N ×1 at 0.0000 0.0000 0.0000
N ×1 at 0.5000 0.5000 0.5000
Volume 68.8 Å³ per formula unit, formation energy -120 kJ/mol

### NaLi2N
Space group Fm-3m (No. 225), 16 atoms in the conventional cell
Cell: a = 5.332 Å
Na ×4 at 0.0000 0.5000 0.0000
Li ×8 at 0.2500 0.7500 0.2500
N ×4 at 0.0000 0.0000 0.0000
Volume 37.9 Å³ per formula unit, formation energy -13 kJ/mol

### Na5LiN2
Space group Pm (No. 6), 8 atoms in the conventional cell
Cell: a = 4.356 Å, b = 4.380 Å, c = 7.588 Å, β = 90.05 °
Na ×1 at 0.5951 0.0000 0.0442
Na ×1 at 0.4156 0.5000 0.8816
Na ×1 at 0.4188 0.0000 0.3726
Na ×1 at 0.5723 0.5000 0.5435
Na ×1 at 0.9982 0.0000 0.7059
Li ×1 at 0.0012 0.5000 0.2126
N ×1 at 0.4979 0.0000 0.7114
N ×1 at 0.5038 0.5000 0.2112
Volume 144.8 Å³ per formula unit, formation energy 125 kJ/mol


Relaxed crystal structure (±1.2 kcal/mol per atom)

Na2LiN
Space group P4/nmm (No. 129), 8 atoms in the conventional cell, origin choice 2
Cell: a = 4.002 Å, c = 5.980 Å
Na ×2 at 0.7500 0.7500 0.2033; neighbours 5 N at 2.48–2.83 Å
Na ×2 at 0.2500 0.7500 0.5000; neighbours 4 N at 2.64 Å
Li ×2 at 0.7500 0.2500 0.0000; neighbours 4 N at 2.37 Å
N ×2 at 0.7500 0.7500 0.7879; neighbours 4 Li at 2.37 Å, 9 Na at 2.48–2.83 Å
Volume 47.9 Å³ per formula unit, formation energy 19 kcal/mol